RTmS3, R = La, Ce, Pr and Nd, space group P2_1/m (No. 11) (calculated, ±0.7 kcal/mol per atom)

- LaTmS3: a 10.972 Å, b 3.986 Å, c 21.466 Å, β 101.4 °, volume per formula unit 115.0 Å³, formation energy -283 kcal/mol
- CeTmS3: a 10.917 Å, b 3.947 Å, c 21.364 Å, β 101.4 °, volume per formula unit 112.8 Å³, formation energy -281 kcal/mol
- PrTmS3: a 10.881 Å, b 3.929 Å, c 21.305 Å, β 101.4 °, volume per formula unit 111.6 Å³, formation energy -278 kcal/mol
- NdTmS3: a 10.861 Å, b 3.911 Å, c 21.259 Å, β 101.4 °, volume per formula unit 110.7 Å³, formation energy -278 kcal/mol